Relaxed crystal structures (calculated, from a machine-learned potential, ±3 kJ/mol per atom)

MgCr2V2O8
Space group Amm2 (No. 38), 26 atoms in the conventional cell
Cell: a = 6.055 Å, b = 5.497 Å, c = 8.693 Å
Mg ×2 at 0.5000 0.0000 0.6594
V ×2 at 0.0000 0.0000 0.6487
V ×2 at 0.5000 0.0000 0.3340
Cr ×4 at 0.2468 0.0000 0.0029
O ×4 at 0.5000 0.7483 0.4933
O ×4 at 0.0000 0.2630 0.5234
O ×4 at 0.7298 0.0000 0.2261
O ×4 at 0.2302 0.0000 0.7757
Volume 144.7 Å³ per formula unit, formation energy -2964 kJ/mol

---

MgCr4V2O12
Space group P1 (No. 1), 19 atoms in the conventional cell
Cell: a = 4.652 Å, b = 4.687 Å, c = 8.576 Å, α = 89.68 °, β = 89.79 °, γ = 88.00 °
Mg ×1 at 0.0172 0.4939 0.0011
V ×1 at 0.0160 0.9957 0.0006
V ×1 at 0.4823 0.4486 0.5004
Cr ×1 at 0.0195 0.9896 0.6678
Cr ×1 at 0.0159 0.9727 0.3375
Cr ×1 at 0.5180 0.4969 0.8252
Cr ×1 at 0.5155 0.4934 0.1746
O ×1 at 0.1903 0.2143 0.8403
O ×1 at 0.2050 0.2020 0.4989
O ×1 at 0.1852 0.2096 0.1634
O ×1 at 0.3439 0.7173 0.0001
O ×1 at 0.3355 0.6957 0.6528
O ×1 at 0.3350 0.7017 0.3424
O ×1 at 0.6905 0.2684 0.0005
O ×1 at 0.6995 0.2885 0.6539
O ×1 at 0.7000 0.2873 0.3450
O ×1 at 0.8452 0.7709 0.8392
O ×1 at 0.8458 0.8050 0.4928
O ×1 at 0.8453 0.7680 0.1636
Volume 186.9 Å³ per formula unit, formation energy -4116 kJ/mol